Relaxed crystal structures (calculated, machine-learned potential, ±0.7 kcal/mol per atom)

### Ni3YO6
Space group P-1 (No. 2), 40 atoms in the conventional cell
Cell: a = 5.778 Å, b = 5.860 Å, c = 14.363 Å, α = 84.32 °, β = 86.37 °, γ = 68.14 °
Y ×2 at 0.6360 0.6485 0.0628; neighbours 6 O at 2.09–2.89 Å
Y ×2 at 0.9448 0.9554 0.3797; neighbours 6 O at 2.05–2.95 Å
Ni ×2 at 0.3291 0.8311 0.8326; neighbours 6 O at 1.87–2.34 Å
Ni ×1 at 0.0000 0.5000 0.5000; neighbours 6 O at 1.85–2.23 Å
Ni ×2 at 0.8289 0.8193 0.8300; neighbours 6 O at 1.88–2.21 Å
Ni ×1 at 0.5000 0.5000 0.5000; neighbours 6 O at 2.02–2.16 Å
Ni ×1 at 0.0000 0.0000 0.0000; neighbours 6 O at 1.97–2.10 Å
Ni ×2 at 0.3196 0.3357 0.3310; neighbours 6 O at 1.89–1.96 Å
Ni ×2 at 0.8444 0.3182 0.8265; neighbours 6 O at 1.86–2.31 Å
Ni ×1 at 0.5000 0.0000 0.5000; neighbours 6 O at 1.88–2.16 Å
O ×2 at 0.5992 0.6388 0.9129; neighbours 3 Ni at 1.92–2.31 Å, 2 Y at 2.19–2.52 Å
O ×2 at 0.9572 0.0054 0.2364; neighbours 3 Ni at 1.87–2.08 Å, 1 Y at 2.05 Å
O ×2 at 0.2952 0.2842 0.5666; neighbours 3 Ni at 1.95–2.16 Å, 1 Y at 2.36 Å
O ×2 at 0.1074 0.7211 0.9090; neighbours 3 Ni at 1.89–2.08 Å, 1 Y at 2.14 Å
O ×2 at 0.4469 0.0799 0.2489; neighbours 3 Ni at 1.87–1.90 Å
O ×2 at 0.7908 0.4104 0.5861; neighbours 3 Ni at 1.85–2.03 Å, 1 Y at 2.15 Å
O ×2 at 0.7214 0.0955 0.9006; neighbours 3 Ni at 1.88–2.10 Å, 1 Y at 2.12 Å
O ×2 at 0.0568 0.4498 0.2450; neighbours 3 Ni at 1.86–1.90 Å
O ×2 at 0.4143 0.7777 0.5849; neighbours 3 Ni at 1.88–2.02 Å, 1 Y at 2.15 Å
O ×2 at 0.1375 0.1702 0.8991; neighbours 3 Ni at 1.91–2.17 Å, 1 Y at 2.09 Å
O ×2 at 0.4473 0.5248 0.2438; neighbours 3 Ni at 1.89–2.34 Å, 1 Y at 2.89 Å
O ×2 at 0.8389 0.8374 0.5783; neighbours 3 Ni at 1.96–2.23 Å, 2 Y at 2.18–2.95 Å
Volume 112.2 Å³ per formula unit, formation energy -374 kcal/mol

### Ni2YO4
Space group Imma (No. 74), 28 atoms in the conventional cell
Cell: a = 6.027 Å, b = 6.368 Å, c = 8.500 Å
Y ×4 at 0.0000 0.0000 0.5000; neighbours 6 O at 2.20–2.23 Å
Ni ×4 at 0.5000 0.2500 0.6234; neighbours 4 O at 1.88–1.91 Å
Ni ×4 at 0.7500 0.7500 0.7500; neighbours 6 O at 2.04–2.16 Å
O ×8 at 0.0000 0.5080 0.7627; neighbours 3 Ni at 1.91–2.16 Å, 1 Y at 2.23 Å
O ×8 at 0.2518 0.7500 0.5105; neighbours 2 Ni at 1.88–2.04 Å, 2 Y at 2.20 Å
Volume 81.6 Å³ per formula unit, formation energy -310 kcal/mol